# Relaxed crystal structures (computed, ±5 kJ/mol per atom)

MgFe6O11F
Space group P1 (No. 1), 19 atoms in the conventional cell
Cell: a = 5.607 Å, b = 5.798 Å, c = 7.051 Å, α = 67.85 °, β = 72.65 °, γ = 81.57 °
Mg ×1 at 0.6601 0.1622 0.8434; neighbours 6 O at 1.99–2.11 Å
Fe ×1 at 0.6727 0.6687 0.8236; neighbours 6 O at 1.82–2.12 Å
Fe ×1 at 0.2580 0.4229 0.6607; neighbours 5 O at 1.87–2.00 Å
Fe ×1 at 0.7114 0.5913 0.3233; neighbours 4 O at 1.87–1.95 Å, 1 F at 2.06 Å
Fe ×1 at 0.3234 0.3499 0.1720; neighbours 6 O at 1.82–2.13 Å
Fe ×1 at 0.0097 0.0159 0.5008; neighbours 5 O at 1.78–2.00 Å, 1 F at 2.15 Å
Fe ×1 at 0.0919 0.9372 0.9822; neighbours 4 O at 1.86–1.98 Å, 1 F at 1.99 Å
O ×1 at 0.0229 0.6829 0.6816; neighbours 3 Fe at 1.87–1.92 Å
O ×1 at 0.3298 0.0300 0.3536; neighbours 2 Fe at 1.78–1.82 Å
O ×1 at 0.2828 0.2032 0.9492; neighbours 3 Fe at 1.91–2.13 Å, 1 Mg at 2.03 Å
O ×1 at 0.6002 0.5207 0.6289; neighbours 3 Fe at 1.95–2.03 Å, 1 Mg at 2.11 Å
O ×1 at 0.7614 0.8099 0.0308; neighbours 3 Fe at 1.93–2.12 Å, 1 Mg at 2.08 Å
O ×1 at 0.3984 0.4747 0.3678; neighbours 3 Fe at 1.87–1.95 Å
O ×1 at 0.0455 0.1558 0.7100; neighbours 3 Fe at 1.93–2.00 Å, 1 Mg at 2.08 Å
O ×1 at 0.9763 0.3390 0.3055; neighbours 3 Fe at 1.88–1.94 Å
O ×1 at 0.6686 0.9897 0.6411; neighbours 2 Fe at 1.82–1.87 Å, 1 Mg at 2.01 Å
O ×1 at 0.3233 0.6741 0.9695; neighbours 3 Fe at 1.86–1.92 Å
O ×1 at 0.6679 0.3565 0.0219; neighbours 2 Fe at 1.82–1.90 Å, 1 Mg at 1.99 Å
F ×1 at 0.9456 0.8537 0.2934; neighbours 3 Fe at 1.99–2.15 Å
Volume 202.5 Å³ per formula unit, formation energy -3025 kJ/mol

---

MgFe4Ti2O10
Space group P1 (No. 1), 17 atoms in the conventional cell
Cell: a = 3.705 Å, b = 5.395 Å, c = 10.192 Å, α = 92.25 °, β = 90.26 °, γ = 109.95 °
Mg ×1 at 0.5125 0.0166 0.7066; neighbours 5 O at 2.00–2.08 Å
Ti ×1 at 0.1852 0.3769 0.2557; neighbours 6 O at 1.83–2.16 Å
Ti ×1 at 0.8052 0.6013 0.7654; neighbours 6 O at 1.80–2.24 Å
Fe ×1 at 0.1619 0.3215 0.5460; neighbours 6 O at 1.92–2.28 Å
Fe ×1 at 0.8799 0.7624 0.4431; neighbours 5 O at 1.97–2.33 Å
Fe ×1 at 0.8612 0.7315 0.0861; neighbours 5 O at 1.88–2.05 Å
Fe ×1 at 0.1447 0.2447 0.9554; neighbours 5 O at 1.99–2.17 Å
O ×1 at 0.3143 0.6306 0.4300; neighbours 3 Fe at 1.97–2.00 Å, 1 Ti at 2.15 Å
O ×1 at 0.6763 0.3496 0.5963; neighbours 2 Fe at 1.93 Å, 1 Mg at 2.07 Å, 1 Ti at 2.10 Å
O ×1 at 0.6454 0.2902 0.8623; neighbours 1 Ti at 1.90 Å, 2 Fe at 2.03–2.17 Å, 1 Mg at 2.06 Å
O ×1 at 0.2935 0.5967 0.0787; neighbours 3 Fe at 1.97–2.14 Å, 1 Ti at 2.16 Å
O ×1 at 0.0648 0.1286 0.3802; neighbours 1 Ti at 1.83 Å, 2 Fe at 1.92–1.99 Å
O ×1 at 0.9783 0.9511 0.6391; neighbours 2 Mg at 2.00 Å, 2 Fe at 2.14–2.18 Å, 1 Ti at 2.24 Å
O ×1 at 0.7490 0.5040 0.2480; neighbours 2 Ti at 1.96 Å, 2 Fe at 2.05–2.33 Å
O ×1 at 0.3070 0.6093 0.7247; neighbours 2 Ti at 1.89 Å, 1 Mg at 2.08 Å, 1 Fe at 2.28 Å
O ×1 at 0.9160 0.8410 0.9004; neighbours 1 Ti at 1.80 Å, 2 Fe at 1.99–2.10 Å
O ×1 at 0.0368 0.0941 0.1319; neighbours 1 Ti at 1.87 Å, 2 Fe at 1.88–1.99 Å
Volume 191.3 Å³ per formula unit, formation energy -3780 kJ/mol

---

Dy8CoGa3
Space group P6_3mc (No. 186), 24 atoms in the conventional cell
Cell: a = 9.971 Å, c = 6.758 Å
Dy ×6 at 0.8279 0.6558 0.0072; neighbours 1 Co at 2.82 Å, 4 Ga at 2.92–3.68 Å, 11 Dy at 3.28–4.50 Å
Dy ×2 at 0.6667 0.3333 0.3327; neighbours 2 Co at 2.65–4.11 Å, 3 Ga at 3.05 Å, 9 Dy at 3.41–3.57 Å
Dy ×6 at 0.5340 0.0681 0.7072; neighbours 2 Co at 2.78–3.90 Å, 4 Ga at 3.13–3.66 Å, 10 Dy at 3.28–3.97 Å
Dy ×2 at 0.0000 0.0000 0.7295; neighbours 6 Ga at 3.25–3.36 Å, 8 Dy at 3.33–3.51 Å
Ga ×6 at 0.8356 0.6712 0.4634; neighbours 11 Dy at 2.92–3.68 Å
Co ×2 at 0.6667 0.3333 0.9410; neighbours 11 Dy at 2.65–4.11 Å
Volume 290.9 Å³ per formula unit, formation energy -517 kJ/mol


# Relaxed crystal structures (±6 kJ/mol per atom)

Pb3Ru3N5
Space group P-1 (No. 2), 22 atoms in the conventional cell
Cell: a = 6.073 Å, b = 7.558 Å, c = 7.977 Å, α = 104.79 °, β = 104.26 °, γ = 91.19 °
Ru ×2 at 0.8308 0.3235 0.9748; neighbours 4 N at 1.85–2.05 Å
Ru ×2 at 0.6632 0.9520 0.6125; neighbours 4 N at 1.95–2.03 Å, 2 Ru at 2.58–2.62 Å
Ru ×2 at 0.1053 0.9476 0.7298; neighbours 4 N at 1.91–2.03 Å, 1 Ru at 2.62 Å
Pb ×2 at 0.7858 0.4548 0.5945; neighbours 4 N at 2.35–3.12 Å
Pb ×2 at 0.6634 0.8320 0.9137; neighbours 5 N at 2.30–3.12 Å
Pb ×2 at 0.6605 0.6552 0.2409; neighbours 3 N at 2.49–3.07 Å
N ×2 at 0.8882 0.1420 0.7862; neighbours 3 Ru at 1.87–2.03 Å, 2 Pb at 3.12 Å
N ×2 at 0.8741 0.7545 0.5629; neighbours 2 Ru at 1.97–2.01 Å, 3 Pb at 2.41–2.96 Å
N ×2 at 0.8447 0.5663 0.9064; neighbours 2 Ru at 2.02–2.05 Å, 3 Pb at 2.30–3.07 Å
N ×2 at 0.3432 0.9796 0.6185; neighbours 3 Ru at 1.91–2.03 Å, 2 Pb at 2.70–3.12 Å
N ×2 at 0.2618 0.7794 0.8645; neighbours 2 Ru at 1.85–1.98 Å, 2 Pb at 2.38–2.98 Å
Volume 170.9 Å³ per formula unit, formation energy 770 kJ/mol

K2CoF6
Space group I4/mmm (No. 139), 18 atoms in the conventional cell
Cell: a = 5.665 Å, c = 7.975 Å
K ×4 at 0.0000 0.5000 0.2500; neighbours 12 F at 2.83 Å
Co ×2 at 0.5000 0.5000 0.5000; neighbours 6 F at 1.77 Å
F ×8 at 0.7220 0.7220 0.5000; neighbours 1 Co at 1.78 Å, 4 K at 2.83 Å
F ×4 at 0.0000 0.0000 0.2226; neighbours 1 Co at 1.77 Å, 4 K at 2.84 Å
Volume 128.0 Å³ per formula unit, formation energy -2089 kJ/mol

ErPu3
Space group P6_3/mmc (No. 194), 8 atoms in the conventional cell
Cell: a = 6.820 Å, c = 5.517 Å
Er ×2 at 0.6667 0.3333 0.2500; neighbours 12 Pu at 3.40 Å
Pu ×6 at 0.3288 0.1644 0.7500; neighbours 8 Pu at 3.36–3.46 Å, 4 Er at 3.40 Å
Volume 111.1 Å³ per formula unit, formation energy 11 kJ/mol

Ba2Ni2F11
Space group P3_2 (No. 145), 45 atoms in the conventional cell
Cell: a = 7.599 Å, c = 13.478 Å
Ba ×3 at 0.9404 0.8860 0.6616; neighbours 11 F at 2.53–3.40 Å
Ba ×3 at 0.4911 0.0484 0.8178; neighbours 10 F at 2.39–3.37 Å
Ni ×3 at 0.9670 0.5869 0.8826; neighbours 6 F at 1.76–2.11 Å
Ni ×3 at 0.2259 0.4371 0.7296; neighbours 6 F at 1.74–1.82 Å
F ×3 at 0.9515 0.6697 0.0303; neighbours 2 Ni at 1.78–2.11 Å, 2 Ba at 3.02–3.08 Å
F ×3 at 0.8560 0.3348 0.9287; neighbours 1 Ni at 1.78 Å, 2 Ba at 2.66–2.94 Å
F ×3 at 0.4971 0.2383 0.4818; neighbours 1 Ni at 1.76 Å, 2 Ba at 3.00–3.26 Å
F ×3 at 0.7900 0.9455 0.1798; neighbours 1 Ni at 1.79 Å, 3 Ba at 2.71–2.95 Å
F ×3 at 0.2068 0.2272 0.1485; neighbours 3 Ba at 2.44–2.70 Å
F ×3 at 0.4743 0.8919 0.0908; neighbours 2 Ni at 1.77–2.01 Å, 2 Ba at 3.37–3.40 Å
F ×3 at 0.6473 0.7016 0.0006; neighbours 2 Ba at 2.39–2.53 Å
F ×3 at 0.2753 0.0146 0.0053; neighbours 1 Ni at 1.81 Å, 2 Ba at 2.70–2.95 Å
F ×3 at 0.2317 0.6856 0.9401; neighbours 2 Ni at 1.82–1.92 Å, 1 Ba at 2.96 Å
F ×3 at 0.3716 0.8272 0.4434; neighbours 1 Ni at 1.74 Å, 1 Ba at 3.11 Å
F ×3 at 0.1665 0.3193 0.8451; neighbours 1 Ni at 1.74 Å, 1 Ba at 2.73 Å
Volume 224.7 Å³ per formula unit, formation energy -3693 kJ/mol

AlFeW2O8
Space group P1 (No. 1), 12 atoms in the conventional cell
Cell: a = 4.929 Å, b = 5.390 Å, c = 5.597 Å, α = 73.64 °, β = 89.82 °, γ = 70.37 °
Al ×1 at 0.5820 0.0487 0.3316; neighbours 5 O at 1.79–1.94 Å
Fe ×1 at 0.0091 0.0871 0.8106; neighbours 5 O at 1.91–2.24 Å
W ×1 at 0.2680 0.5917 0.5817; neighbours 6 O at 1.79–2.13 Å
W ×1 at 0.7575 0.6054 0.9583; neighbours 6 O at 1.77–2.22 Å
O ×1 at 0.3359 0.8694 0.3310; neighbours 1 Al at 1.79 Å, 1 W at 1.86 Å
O ×1 at 0.2978 0.3134 0.4576; neighbours 1 W at 1.79 Å, 1 Al at 1.93 Å
O ×1 at 0.3687 0.7968 0.8250; neighbours 2 W at 1.88–2.13 Å, 1 Fe at 1.91 Å
O ×1 at 0.1405 0.4009 0.9160; neighbours 2 W at 1.89–2.07 Å, 1 Fe at 2.22 Å
O ×1 at 0.7890 0.8734 0.0933; neighbours 1 W at 1.86 Å, 1 Al at 1.94 Å, 1 Fe at 2.19 Å
O ×1 at 0.7152 0.3388 0.2073; neighbours 1 W at 1.77 Å, 1 Al at 1.85 Å
O ×1 at 0.6793 0.4176 0.7077; neighbours 1 Fe at 1.91 Å, 2 W at 1.96–2.05 Å
O ×1 at 0.8568 0.8529 0.6013; neighbours 1 Al at 1.84 Å, 2 W at 2.07–2.22 Å, 1 Fe at 2.24 Å
Volume 133.7 Å³ per formula unit, formation energy -2552 kJ/mol

Sm2Co9In3
Space group Cmmm (No. 65), 28 atoms in the conventional cell
Cell: a = 4.905 Å, b = 22.273 Å, c = 4.079 Å
Sm ×4 at 0.0000 0.3178 0.5000; neighbours 7 Co at 2.75–3.14 Å, 6 In at 3.22–3.29 Å, 6 Sm at 3.89–4.90 Å
In ×4 at 0.0000 0.2017 0.0000; neighbours 4 Co at 2.74–2.78 Å, 6 Sm at 3.22–3.29 Å, 2 In at 3.26 Å
In ×2 at 0.5000 0.5000 0.5000; neighbours 18 Co at 2.60–3.19 Å
Co ×4 at 0.0000 0.1168 0.5000; neighbours 6 Co at 2.44–2.77 Å, 3 In at 2.60–2.78 Å, 2 Sm at 2.85 Å
Co ×8 at 0.7544 0.0911 0.0000; neighbours 7 Co at 2.38–2.50 Å, 3 In at 2.74–3.12 Å, 2 Sm at 3.14 Å
Co ×4 at 0.0000 0.4412 0.5000; neighbours 9 Co at 2.42–2.77 Å, 1 Sm at 2.75 Å, 2 In at 2.78 Å
Co ×2 at 0.0000 0.5000 0.0000; neighbours 8 Co at 2.38–2.42 Å, 4 In at 3.19 Å
Volume 222.8 Å³ per formula unit, formation energy -153 kJ/mol

Na4Ga2Si2SO12
Space group Cc (No. 9), 84 atoms in the conventional cell
Cell: a = 15.020 Å, b = 8.882 Å, c = 8.752 Å, β = 125.22 °
Na ×4 at 0.1739 0.9297 0.6151; neighbours 8 O at 2.33–2.91 Å
Na ×4 at 0.0246 0.3817 0.2386; neighbours 7 O at 2.34–2.86 Å
Na ×4 at 0.3099 0.4451 0.8878; neighbours 7 O at 2.30–2.74 Å
Na ×4 at 0.2555 0.2558 0.5095; neighbours 6 O at 2.35–2.43 Å
Ga ×4 at 0.3976 0.2761 0.3518; neighbours 5 O at 1.82–2.11 Å
Ga ×4 at 0.1059 0.2519 0.6502; neighbours 6 O at 1.87–2.15 Å
Si ×4 at 0.0025 0.0467 0.2529; neighbours 4 O at 1.62 Å
Si ×4 at 0.1451 0.6042 0.5349; neighbours 4 O at 1.61–1.65 Å
S ×4 at 0.3511 0.1039 0.9641; neighbours 4 O at 1.46–1.48 Å
O ×4 at 0.3350 0.1456 0.1085; neighbours 1 S at 1.46 Å, 1 Ga at 2.11 Å, 1 Na at 2.54 Å
O ×4 at 0.4152 0.4538 0.2676; neighbours 1 Si at 1.62 Å, 1 Ga at 1.82 Å, 2 Na at 2.52–2.74 Å
O ×4 at 0.5296 0.1704 0.4812; neighbours 1 Si at 1.62 Å, 1 Ga at 1.87 Å, 2 Na at 2.34–2.91 Å
O ×4 at 0.1570 0.3669 0.8654; neighbours 1 Si at 1.61 Å, 1 Ga at 1.87 Å, 2 Na at 2.30–2.76 Å
O ×4 at 0.0775 0.0652 0.7256; neighbours 1 Si at 1.62 Å, 1 Ga at 1.92 Å, 2 Na at 2.47–2.83 Å
O ×4 at 0.9585 0.3515 0.5148; neighbours 1 S at 1.46 Å, 1 Ga at 2.02 Å, 1 Na at 2.86 Å
O ×4 at 0.2408 0.3114 0.2301; neighbours 1 Si at 1.65 Å, 1 Ga at 1.97 Å, 3 Na at 2.33–2.45 Å
O ×4 at 0.4230 0.3409 0.5793; neighbours 1 Si at 1.62 Å, 1 Ga at 1.89 Å, 3 Na at 2.35–2.45 Å
O ×4 at 0.3370 0.0593 0.4383; neighbours 1 S at 1.46 Å, 3 Na at 2.41–2.57 Å
O ×4 at 0.2716 0.1801 0.7846; neighbours 1 S at 1.48 Å, 1 Ga at 2.15 Å, 3 Na at 2.37–2.61 Å
O ×4 at 0.0855 0.1500 0.4357; neighbours 1 Si at 1.63 Å, 1 Ga at 1.94 Å, 3 Na at 2.38–2.50 Å
O ×4 at 0.1531 0.4221 0.5638; neighbours 1 Si at 1.63 Å, 1 Ga at 1.99 Å, 3 Na at 2.37–2.43 Å
Volume 238.4 Å³ per formula unit, formation energy -4820 kJ/mol

Li5CoHO4
Space group Pnma (No. 62), 88 atoms in the conventional cell
Cell: a = 8.734 Å, b = 8.860 Å, c = 10.431 Å
Li ×8 at 0.9817 0.5824 0.7025; neighbours 4 O at 1.90–2.23 Å
Li ×8 at 0.0737 0.4357 0.9285; neighbours 4 O at 1.95–2.06 Å
Li ×4 at 0.0787 0.7500 0.9264; neighbours 5 O at 1.98–2.23 Å
Li ×4 at 0.1159 0.2500 0.4793; neighbours 5 O at 1.94–2.10 Å
Li ×8 at 0.1072 0.5685 0.4862; neighbours 4 O at 1.94–2.07 Å
Li ×8 at 0.2058 0.5867 0.1154; neighbours 4 O at 1.89–2.30 Å
Co ×4 at 0.0192 0.2500 0.7225; neighbours 3 O at 1.82–1.87 Å
Co ×4 at 0.2137 0.2500 0.1216; neighbours 3 O at 1.81–1.87 Å
H ×8 at 0.2311 0.9235 0.8100; neighbours 1 O at 0.96 Å
O ×4 at 0.0577 0.7500 0.1155; neighbours 1 Co at 1.82 Å, 5 Li at 1.94–2.06 Å
O ×8 at 0.0747 0.0858 0.6203; neighbours 1 Co at 1.87 Å, 5 Li at 1.90–2.10 Å
O ×8 at 0.0788 0.4137 0.1184; neighbours 1 Co at 1.87 Å, 5 Li at 1.89–2.05 Å
O ×4 at 0.0802 0.7500 0.6084; neighbours 1 Co at 1.81 Å, 5 Li at 1.94–2.07 Å
O ×8 at 0.2422 0.0727 0.3995; neighbours 1 H at 0.96 Å, 6 Li at 1.94–2.30 Å
Volume 100.9 Å³ per formula unit, formation energy -1888 kJ/mol